## Crystal structures (calculated, ±0.05 eV per atom)

### Li2MnH4S2O10
Space group P-1 (No. 2), 38 atoms in the conventional cell
Cell: a = 5.698 Å, b = 7.286 Å, c = 10.212 Å, α = 104.08 °, β = 97.95 °, γ = 111.32 °
Li ×2; neighbours 5 O at 1.99–2.20 Å
Li ×2; neighbours 5 O at 1.95–2.44 Å
Mn ×2; neighbours 6 O at 2.09–2.25 Å
H ×2; neighbours 1 O at 0.98 Å
H ×2; neighbours 1 O at 0.98 Å
H ×2; neighbours 1 O at 0.98 Å
H ×2; neighbours 1 O at 0.98 Å
S ×2; neighbours 4 O at 1.45–1.49 Å
S ×2; neighbours 4 O at 1.44–1.51 Å
O ×2; neighbours 1 S at 1.47 Å, 1 Mn at 2.09 Å, 1 Li at 2.44 Å
O ×2; neighbours 2 H at 0.98 Å, 1 Li at 1.98 Å, 1 Mn at 2.17 Å
O ×2; neighbours 1 S at 1.49 Å, 1 Li at 2.04 Å
O ×2; neighbours 2 H at 0.98 Å, 1 Li at 1.99 Å, 1 Mn at 2.17 Å
O ×2; neighbours 1 S at 1.44 Å
O ×2; neighbours 1 S at 1.51 Å, 2 Li at 2.09–2.20 Å, 1 Mn at 2.25 Å
O ×2; neighbours 1 S at 1.48 Å, 1 Li at 2.08 Å, 1 Mn at 2.19 Å
O ×2; neighbours 1 S at 1.48 Å, 1 Li at 2.04 Å
O ×2; neighbours 1 S at 1.49 Å, 1 Mn at 2.11 Å, 1 Li at 2.18 Å
O ×2; neighbours 1 S at 1.45 Å, 1 Li at 1.95 Å
Volume 185.4 Å³ per formula unit, formation energy -32.91 eV per formula unit

### Ca5Pd6Ge6
Space group Im-3m (No. 229), 34 atoms in the conventional cell
Cell: a = 8.723 Å
Ca ×2; neighbours 6 Ge at 3.04 Å, 8 Ca at 3.78 Å
Ca ×8; neighbours 6 Pd at 3.08 Å, 6 Ge at 3.20 Å, 8 Ca at 3.78–4.36 Å
Ge ×12; neighbours 4 Pd at 2.55 Å, 1 Ge at 2.65 Å, 5 Ca at 3.04–3.20 Å
Pd ×12; neighbours 4 Ge at 2.55 Å, 4 Pd at 3.08 Å, 4 Ca at 3.08 Å
Volume 331.9 Å³ per formula unit, formation energy -13.62 eV per formula unit

### DyTe2
Space group P4/nmm (No. 129), 6 atoms in the conventional cell
Cell: a = 4.380 Å, c = 8.785 Å
Dy ×2; neighbours 9 Te at 3.14–3.25 Å, 4 Dy at 4.38 Å
Te ×2; neighbours 5 Dy at 3.14–3.21 Å
Te ×2; neighbours 4 Te at 3.10 Å, 4 Dy at 3.25 Å
Volume 84.3 Å³ per formula unit, formation energy -4.17 eV per formula unit

### BeTi2Re
Space group Fm-3m (No. 225), 16 atoms in the conventional cell
Cell: a = 6.098 Å
Ti ×8; neighbours 4 Be at 2.64 Å, 4 Re at 2.64 Å, 6 Ti at 3.05 Å
Be ×4; neighbours 8 Ti at 2.64 Å, 6 Re at 3.05 Å
Re ×4; neighbours 8 Ti at 2.64 Å, 6 Be at 3.05 Å
Volume 56.7 Å³ per formula unit, formation energy -0.78 eV per formula unit

### Pr2IrCu
Space group Fm-3m (No. 225), 16 atoms in the conventional cell
Cell: a = 7.045 Å
Pr ×8; neighbours 4 Ir at 3.05 Å, 4 Cu at 3.05 Å, 18 Pr at 3.52–4.98 Å
Cu ×4; neighbours 8 Pr at 3.05 Å
Ir ×4; neighbours 8 Pr at 3.05 Å
Volume 87.4 Å³ per formula unit, formation energy -1.79 eV per formula unit

### Li2Mn3F8
Space group Pnnm (No. 58), 26 atoms in the conventional cell
Cell: a = 5.333 Å, b = 9.127 Å, c = 6.466 Å
Li ×4; neighbours 4 F at 1.89–1.96 Å
Mn ×4; neighbours 6 F at 2.07–2.18 Å
Mn ×2; neighbours 6 F at 2.10–2.17 Å
F ×4; neighbours 1 Li at 1.96 Å, 3 Mn at 2.17 Å
F ×8; neighbours 1 Li at 1.93 Å, 2 Mn at 2.08–2.10 Å
F ×4; neighbours 1 Li at 1.89 Å, 2 Mn at 2.07 Å
Volume 157.4 Å³ per formula unit, formation energy -38.78 eV per formula unit